## Relaxed crystal structures (calculated, ±5 kJ/mol per atom)

Sr3TbRhO6
Space group R-3c (No. 167), 66 atoms in the conventional cell
Cell: a = 9.723 Å, c = 11.349 Å
Sr ×18 at 0.7034 0.0367 0.4167; neighbours 8 O at 2.52–2.72 Å
Tb ×6 at 0.6667 0.3333 0.5833; neighbours 6 O at 2.28 Å
Rh ×6 at 0.6667 0.3333 0.3333; neighbours 6 O at 2.08 Å
O ×36 at 0.8467 0.3564 0.4446; neighbours 1 Rh at 2.08 Å, 1 Tb at 2.28 Å, 4 Sr at 2.52–2.72 Å
Volume 154.9 Å³ per formula unit, formation energy -3043 kJ/mol

Y10Mn13C18
Space group I-43m (No. 217), 82 atoms in the conventional cell
Cell: a = 10.079 Å
Y ×12 at 0.7500 0.5000 0.0000; neighbours 8 C at 2.46–2.61 Å, 8 Mn at 3.11–4.19 Å, 8 Y at 3.56–3.65 Å
Y ×8 at 0.7060 0.7060 0.7060; neighbours 6 C at 2.58–2.62 Å, 10 Mn at 3.11–3.60 Å, 6 Y at 3.65 Å
Mn ×2 at 0.5000 0.5000 0.5000; neighbours 12 Mn at 2.81 Å, 4 Y at 3.60 Å
Mn ×24 at 0.9224 0.7434 0.9224; neighbours 3 C at 1.87–2.08 Å, 4 Mn at 2.21–2.81 Å, 7 Y at 3.11–4.19 Å
C ×24 at 0.7410 0.9616 0.7410; neighbours 2 Mn at 1.87 Å, 4 Y at 2.46–2.62 Å
C ×12 at 0.5000 0.0681 0.5000; neighbours 1 C at 1.37 Å, 2 Mn at 2.08 Å, 4 Y at 2.61 Å
Volume 512.0 Å³ per formula unit, formation energy -1432 kJ/mol

CsHoSiS4
Space group P2_12_12_1 (No. 19), 28 atoms in the conventional cell
Cell: a = 6.314 Å, b = 6.629 Å, c = 17.446 Å
Cs ×4 at 0.9884 0.4907 0.9691; neighbours 10 S at 3.40–4.50 Å
Ho ×4 at 0.7896 0.4791 0.2274; neighbours 7 S at 2.75–2.92 Å
Si ×4 at 0.2888 0.5186 0.1673; neighbours 4 S at 2.09–2.13 Å
S ×4 at 0.5528 0.5144 0.0948; neighbours 1 Si at 2.09 Å, 1 Ho at 2.77 Å, 4 Cs at 3.49–4.19 Å
S ×4 at 0.1072 0.4253 0.7807; neighbours 1 Si at 2.12 Å, 2 Ho at 2.75–2.92 Å, 1 Cs at 3.40 Å
S ×4 at 0.0649 0.7511 0.1467; neighbours 1 Si at 2.12 Å, 2 Ho at 2.82–2.87 Å, 3 Cs at 3.58–4.50 Å
S ×4 at 0.1028 0.2528 0.1559; neighbours 1 Si at 2.13 Å, 2 Ho at 2.78–2.81 Å, 2 Cs at 3.65–3.69 Å
Volume 182.5 Å³ per formula unit, formation energy -1148 kJ/mol